Mixtures of solids and their lowest-energy products at 0 K (computed, from a machine-learned potential)

ZnTe + PtTe2: no products of lower energy found
Pr2S3 + Os: no products of lower energy found
SnI2 + 2 HI → H2 + SnI4   -0.57 ± 0.4 eV
InBr3 + CsBr: no products of lower energy found

Crystal structures of ZnH8TeN4 (±9 kJ/mol)

A) Pc, 149.3 Å³ per formula unit, energy above the lowest 109.0 kJ/mol; a = 6.709 Å, b = 7.477 Å, c = 13.435 Å, β = 117.6 °
   Zn: 2 to 3 N at 2.07–2.09 Å, 1 to 2 Te at 2.56–2.67 Å
   Te: 0 to 1 H at 1.66 Å, 1 to 2 Zn at 2.56–2.67 Å
   H: 0 to 1 N at 1.02–1.03 Å, 0 to 1 Te at 1.66 Å
   N: 1 to 3 H at 1.02–1.03 Å, 0 to 2 N at 1.44–1.46 Å, 0 to 1 Zn at 2.07–2.09 Å

B) P2_1, 147.1 Å³ per formula unit, energy above the lowest 0.0 kJ/mol; a = 7.164 Å, b = 11.401 Å, c = 7.345 Å, β = 101.3 °
   Zn: 2 N at 2.08–2.10 Å, 2 Te at 2.58–2.62 Å
   Te: 2 Zn at 2.58–2.62 Å
   H: 1 N at 1.02 Å
   N: 2 H at 1.02 Å, 1 N at 1.44 Å, 0 to 1 Zn at 2.08–2.10 Å

C) Pc, 148.5 Å³ per formula unit, energy above the lowest 6.2 kJ/mol; a = 8.147 Å, b = 6.874 Å, c = 13.151 Å, β = 126.2 °
   Zn: 2 N at 2.07–2.10 Å, 2 Te at 2.58 Å
   Te: 2 Zn at 2.58 Å
   H: 1 N at 1.02 Å
   N: 2 H at 1.02 Å, 1 N at 1.44 Å, 0 to 1 Zn at 2.07–2.10 Å

Median bond lengths in relaxed crystals

| bond | neighbours | average length, median (Å) | average length, middle 80% (Å) | crystals | example |
| --- | --- | --- | --- | --- | --- |
| Zn–Te | 4 | 2.65 | 2.63–2.66 | 25 | CuZn2InTe4 |